# Crystal structures (calculated, from a machine-learned potential, ±0.03 eV/atom)

Na14Ca5Sn3Si6S6O48
Space group P1 (No. 1), 246 atoms in the conventional cell
Cell: a = 9.095 Å, b = 15.876 Å, c = 21.909 Å, α = 90.83 °, β = 90.03 °, γ = 90.18 °
Na: neighbours 5 to 8 O at 2.18–3.04 Å
Ca: neighbours 6 to 9 O at 2.13–3.11 Å
Si: neighbours 4 O at 1.57–1.71 Å
Sn: neighbours 5 to 6 O at 1.92–2.58 Å
S: neighbours 4 O at 1.44–1.54 Å
O: neighbours 0 to 1 Si at 1.57–1.71 Å, 0 to 2 Ca at 2.13–3.11 Å, 0 to 4 Na at 2.18–3.04 Å, 0 to 1 S at 1.44–1.54 Å, 0 to 1 Sn at 1.92–2.58 Å
Volume 1054.3 Å³ per formula unit, formation energy -2.400 eV/atom

Ca2SnS4
Space group P6_3mc (No. 186), 14 atoms in the conventional cell
Cell: a = 7.406 Å, c = 7.807 Å
Ca ×2 at 0.3333 0.6667 0.5306; neighbours 4 S at 2.53–2.91 Å
Ca ×2 at 0.0000 0.0000 0.0341; neighbours 6 S at 2.86–2.91 Å
Sn ×2 at 0.3333 0.6667 0.1412; neighbours 4 S at 2.23–2.40 Å
S ×2 at 0.3333 0.6667 0.8551; neighbours 1 Sn at 2.23 Å, 1 Ca at 2.53 Å
S ×6 at 0.1659 0.8341 0.2796; neighbours 1 Sn at 2.40 Å, 3 Ca at 2.86–2.91 Å
Volume 185.4 Å³ per formula unit, formation energy -1.203 eV/atom